Crystal structures (calculated, ±5 kJ/mol per atom)

K3Na2SnBi3
Space group Ibca (No. 73), 72 atoms in the conventional cell
Cell: a = 7.121 Å, b = 16.761 Å, c = 21.404 Å
K ×16 at 0.7225 0.0777 0.6654; neighbours 5 Bi at 3.60–3.85 Å, 3 Na at 3.69–3.97 Å, 1 Sn at 3.92 Å, 5 K at 4.39–4.88 Å
K ×8 at 0.2500 0.9228 0.0000; neighbours 5 Bi at 3.59–3.74 Å, 2 Sn at 3.83 Å, 2 Na at 3.88 Å, 6 K at 4.39–4.88 Å
Na ×8 at 0.5000 0.7500 0.7529; neighbours 4 Bi at 3.14–3.33 Å, 3 Na at 3.42–3.56 Å, 1 Sn at 3.64 Å, 4 K at 3.73–3.97 Å
Na ×8 at 0.5000 0.7500 0.4125; neighbours 4 Bi at 3.12–3.18 Å, 1 Na at 3.42 Å, 3 Sn at 3.56–3.64 Å, 4 K at 3.69–3.88 Å
Sn ×8 at 0.0000 0.7500 0.4172; neighbours 4 Bi at 2.96–3.06 Å, 4 Na at 3.56–3.64 Å, 4 K at 3.83–3.92 Å
Bi ×8 at 0.2500 0.6459 0.0000; neighbours 2 Sn at 3.06 Å, 2 Na at 3.12 Å, 5 K at 3.73–3.74 Å
Bi ×16 at 0.2832 0.3631 0.8391; neighbours 1 Sn at 2.96 Å, 3 Na at 3.14–3.33 Å, 5 K at 3.59–3.85 Å
Volume 319.3 Å³ per formula unit, formation energy −410 kJ/mol

---

KSrBiNbO6
Space group P1 (No. 1), 40 atoms in the conventional cell
Cell: a = 8.231 Å, b = 8.249 Å, c = 8.330 Å, α = 90.04 °, β = 90.01 °, γ = 90.14 °
K ×1 at 0.5032 0.4976 0.9991; neighbours 12 O at 2.59–3.25 Å
K ×1 at 0.4954 0.9943 0.5017; neighbours 12 O at 2.66–3.33 Å
K ×1 at 0.0040 0.9978 0.5011; neighbours 12 O at 2.60–3.26 Å
K ×1 at 0.9951 0.4940 0.9963; neighbours 12 O at 2.67–3.33 Å
Sr ×1 at 0.0517 0.5017 0.5014; neighbours 9 O at 2.47–3.37 Å
Sr ×1 at 0.5508 0.0015 0.0017; neighbours 9 O at 2.45–3.34 Å
Sr ×1 at 0.9993 0.0057 0.0011; neighbours 10 O at 2.56–3.32 Å
Sr ×1 at 0.4998 0.5060 0.4983; neighbours 10 O at 2.56–3.31 Å
Nb ×1 at 0.2507 0.7535 0.7706; neighbours 6 O at 1.85–2.34 Å
Nb ×1 at 0.7620 0.7441 0.2531; neighbours 6 O at 1.88–2.18 Å
Nb ×1 at 0.2615 0.2448 0.2472; neighbours 6 O at 1.88–2.18 Å
Nb ×1 at 0.7491 0.2530 0.7295; neighbours 6 O at 1.85–2.34 Å
Bi ×1 at 0.7599 0.2510 0.2519; neighbours 6 O at 2.04–2.21 Å
Bi ×1 at 0.2605 0.2422 0.7523; neighbours 6 O at 2.14–2.48 Å
Bi ×1 at 0.7599 0.7478 0.7484; neighbours 6 O at 2.14–2.47 Å
Bi ×1 at 0.2597 0.7513 0.2482; neighbours 6 O at 2.03–2.21 Å
O ×1 at 0.2009 0.7508 0.0035; neighbours 1 Nb at 1.98 Å, 1 Bi at 2.09 Å, 1 Sr at 2.68 Å, 2 K at 2.71–3.25 Å
O ×1 at 0.7796 0.7651 0.0203; neighbours 1 Nb at 1.95 Å, 1 Bi at 2.28 Å, 2 Sr at 2.69–2.72 Å, 2 K at 2.86–3.17 Å
O ×1 at 0.1999 0.2460 0.0305; neighbours 1 Nb at 1.88 Å, 1 Bi at 2.37 Å, 1 Sr at 2.59 Å, 2 K at 2.67–3.25 Å
O ×1 at 0.7794 0.2385 0.0081; neighbours 1 Bi at 2.04 Å, 1 Nb at 2.34 Å, 2 Sr at 2.64–2.71 Å, 2 K at 2.76–3.12 Å
O ×1 at 0.0142 0.7028 0.7173; neighbours 1 Nb at 2.04 Å, 1 Bi at 2.14 Å, 1 Sr at 2.47 Å, 2 K at 2.90–3.03 Å
O ×1 at 0.9681 0.3011 0.7086; neighbours 1 Nb at 1.85 Å, 1 Bi at 2.48 Å, 1 Sr at 2.49 Å, 2 K at 2.88–3.05 Å
O ×1 at 0.9951 0.7281 0.2831; neighbours 1 Nb at 1.94 Å, 1 Bi at 2.21 Å, 2 Sr at 2.65–3.28 Å, 2 K at 2.87–3.07 Å
O ×1 at 0.0032 0.2726 0.2994; neighbours 1 Bi at 2.05 Å, 1 Nb at 2.18 Å, 2 Sr at 2.56–3.32 Å, 2 K at 2.82–3.12 Å
O ×1 at 0.1892 0.9809 0.7538; neighbours 1 Nb at 1.95 Å, 1 Bi at 2.23 Å, 1 Sr at 2.59 Å, 2 K at 2.60–3.28 Å
O ×1 at 0.2277 0.0050 0.2449; neighbours 1 Nb at 2.00 Å, 1 Bi at 2.11 Å, 2 Sr at 2.77–3.34 Å, 2 K at 2.82–3.07 Å
O ×1 at 0.7920 0.0223 0.7719; neighbours 1 Nb at 1.97 Å, 1 Bi at 2.29 Å, 2 Sr at 2.56–2.76 Å, 2 K at 2.86–3.33 Å
O ×1 at 0.7708 0.9956 0.2457; neighbours 1 Nb at 2.08 Å, 1 Bi at 2.11 Å, 2 Sr at 2.72–2.77 Å, 2 K at 2.87–3.11 Å
O ×1 at 0.2803 0.7400 0.4912; neighbours 1 Bi at 2.03 Å, 1 Nb at 2.34 Å, 2 Sr at 2.65–2.72 Å, 2 K at 2.74–3.12 Å
O ×1 at 0.7010 0.7473 0.4700; neighbours 1 Nb at 1.88 Å, 1 Bi at 2.37 Å, 1 Sr at 2.60 Å, 2 K at 2.66–3.25 Å
O ×1 at 0.2788 0.2639 0.4803; neighbours 1 Nb at 1.95 Å, 1 Bi at 2.28 Å, 2 Sr at 2.70–2.72 Å, 2 K at 2.86–3.15 Å
O ×1 at 0.7005 0.2504 0.4962; neighbours 1 Nb at 1.98 Å, 1 Bi at 2.09 Å, 1 Sr at 2.68 Å, 2 K at 2.70–3.26 Å
O ×1 at 0.4686 0.8052 0.7918; neighbours 1 Nb at 1.85 Å, 1 Bi at 2.47 Å, 1 Sr at 2.48 Å, 2 K at 2.89–3.08 Å
O ×1 at 0.5141 0.1943 0.7810; neighbours 1 Nb at 2.04 Å, 1 Bi at 2.14 Å, 1 Sr at 2.45 Å, 2 K at 2.85–3.09 Å
O ×1 at 0.5034 0.7712 0.2011; neighbours 1 Bi at 2.05 Å, 1 Nb at 2.18 Å, 2 Sr at 2.55–3.31 Å, 2 K at 2.81–3.11 Å
O ×1 at 0.4949 0.2292 0.2172; neighbours 1 Nb at 1.94 Å, 1 Bi at 2.21 Å, 2 Sr at 2.64–3.27 Å, 2 K at 2.87–3.06 Å
O ×1 at 0.2915 0.5285 0.7261; neighbours 1 Nb at 1.92 Å, 1 Bi at 2.38 Å, 2 Sr at 2.56–2.73 Å, 2 K at 2.88–3.33 Å
O ×1 at 0.2707 0.4954 0.2548; neighbours 1 Nb at 2.07 Å, 1 Bi at 2.11 Å, 2 Sr at 2.73–2.77 Å, 2 K at 2.86–3.13 Å
O ×1 at 0.6862 0.4748 0.7466; neighbours 1 Nb at 1.91 Å, 1 Bi at 2.33 Å, 1 Sr at 2.59 Å, 2 K at 2.59–3.29 Å
O ×1 at 0.7271 0.5050 0.2547; neighbours 1 Nb at 1.99 Å, 1 Bi at 2.11 Å, 2 Sr at 2.76–3.37 Å, 2 K at 2.82–3.08 Å
Volume 141.4 Å³ per formula unit, formation energy −2236 kJ/mol

---

KSrBiNbO6
Space group F-43m (No. 216), 40 atoms in the conventional cell
Cell: a = 8.288 Å
K ×4 at 0.0000 0.5000 0.0000; neighbours 12 O at 2.93 Å
Sr ×4 at 0.5000 0.5000 0.0000; neighbours 12 O at 2.93 Å
Nb ×4 at 0.7500 0.2500 0.2500; neighbours 6 O at 1.97 Å
Bi ×4 at 0.7500 0.7500 0.2500; neighbours 6 O at 2.17 Å
O ×24 at 0.9877 0.7500 0.7500; neighbours 1 Nb at 1.97 Å, 1 Bi at 2.17 Å, 2 Sr at 2.93 Å, 2 K at 2.93 Å
Volume 142.3 Å³ per formula unit, formation energy −2184 kJ/mol
Same arrangement of atoms: SrCaFeZrO6, BaCaZrSnO6, SmEuFeHfO6, NaCaPrFeO6

---

KBiZrNbO6
Space group F-43m (No. 216), 40 atoms in the conventional cell
Cell: a = 8.135 Å
K ×4 at 0.5000 0.5000 0.5000; neighbours 12 O at 2.88 Å
Zr ×4 at 0.2500 0.2500 0.7500; neighbours 6 O at 2.08 Å
Nb ×4 at 0.7500 0.7500 0.2500; neighbours 6 O at 1.98 Å
Bi ×4 at 0.0000 0.0000 0.0000; neighbours 12 O at 2.88 Å
O ×24 at 0.9937 0.2500 0.7500; neighbours 1 Nb at 1.98 Å, 1 Zr at 2.08 Å, 2 K at 2.88 Å, 2 Bi at 2.88 Å
Volume 134.6 Å³ per formula unit, formation energy −2442 kJ/mol
Same arrangement of atoms: BaSrCeZrO6, SrEuHfSnO6, BaSrNdSbO6, BaSrDySbO6

---

KBiO3
Space group Pm-3m (No. 221), 5 atoms in the conventional cell
Cell: a = 4.145 Å
K ×1 at 0.0000 0.0000 0.0000; neighbours 12 O at 2.93 Å
Bi ×1 at 0.5000 0.5000 0.5000; neighbours 6 O at 2.07 Å
O ×3 at 0.5000 0.5000 0.0000; neighbours 2 Bi at 2.07 Å, 4 K at 2.93 Å
Volume 71.2 Å³ per formula unit, formation energy −569 kJ/mol
Same arrangement of atoms: LiSmO3, LaZrO3, KMoO3, MgAlO3

---

K3BiO3
Space group I-43m (No. 217), 56 atoms in the conventional cell
Cell: a = 10.610 Å
K ×24 at 0.1066 0.3784 0.6216; neighbours 5 O at 2.66–2.83 Å
Bi ×8 at 0.6470 0.3530 0.6470; neighbours 3 O at 2.07 Å
O ×24 at 0.6315 0.3685 0.8406; neighbours 1 Bi at 2.07 Å, 5 K at 2.66–2.83 Å
Volume 149.3 Å³ per formula unit, formation energy −1035 kJ/mol
Same arrangement of atoms: Na3BiO3, Na3SbO3

---

K8BiO3
Space group P1 (No. 1), 12 atoms in the conventional cell
Cell: a = 6.839 Å, b = 7.061 Å, c = 7.775 Å, α = 87.37 °, β = 79.85 °, γ = 89.99 °
K ×1 at 0.1996 0.8709 0.5892; neighbours 2 O at 2.59–2.60 Å, 9 K at 3.50–4.02 Å, 1 Bi at 3.68 Å
K ×1 at 0.7404 0.8058 0.3904; neighbours 2 O at 2.62–2.64 Å, 8 K at 3.44–4.02 Å, 1 Bi at 3.66 Å
K ×1 at 0.4423 0.2197 0.2084; neighbours 2 O at 2.57–2.62 Å, 7 K at 3.13–4.10 Å, 2 Bi at 3.83–3.96 Å
K ×1 at 0.5370 0.0843 0.8255; neighbours 2 O at 2.53–2.68 Å, 7 K at 3.13–4.16 Å, 2 Bi at 3.65–3.73 Å
K ×1 at 0.2806 0.3848 0.6541; neighbours 3 O at 2.59–2.79 Å, 9 K at 3.15–4.17 Å, 1 Bi at 3.67 Å
K ×1 at 0.8512 0.2740 0.4379; neighbours 2 O at 2.56–2.62 Å, 9 K at 3.44–4.06 Å, 1 Bi at 3.65 Å
K ×1 at 0.1879 0.6166 0.1387; neighbours 2 O at 2.57–2.78 Å, 6 K at 3.37–4.12 Å, 2 Bi at 3.71–4.23 Å
K ×1 at 0.7944 0.5510 0.8291; neighbours 2 O at 2.50–2.80 Å, 9 K at 3.58–4.17 Å, 2 Bi at 3.87–4.35 Å
Bi ×1 at 0.9942 0.0820 0.0063; neighbours 12 K at 3.65–4.35 Å
O ×1 at 0.4443 0.4362 0.9253; neighbours 5 K at 2.50–2.68 Å
O ×1 at 0.5123 0.0885 0.5048; neighbours 6 K at 2.53–2.79 Å
O ×1 at 0.0157 0.5861 0.4904; neighbours 6 K at 2.56–2.80 Å
Volume 369.2 Å³ per formula unit, formation energy −1039 kJ/mol

---

K9Bi5O13
Space group P2_1/c (No. 14), 108 atoms in the conventional cell
Cell: a = 15.001 Å, b = 5.615 Å, c = 26.744 Å, β = 111.11 °
K ×4 at 0.4719 0.7603 0.3012; neighbours 6 O at 2.66–2.94 Å
K ×4 at 0.8780 0.2673 0.3017; neighbours 5 O at 2.58–2.92 Å
K ×4 at 0.5574 0.7656 0.6133; neighbours 6 O at 2.65–3.51 Å
K ×4 at 0.2318 0.2537 0.9182; neighbours 6 O at 2.69–2.89 Å
K ×4 at 0.6438 0.7446 0.4404; neighbours 6 O at 2.64–3.49 Å
K ×4 at 0.1722 0.3220 0.1004; neighbours 5 O at 2.64–2.93 Å
K ×4 at 0.1934 0.7542 0.4964; neighbours 5 O at 2.55–2.88 Å
K ×4 at 0.2984 0.2493 0.2413; neighbours 6 O at 2.67–3.12 Å
K ×4 at 0.9140 0.7544 0.7179; neighbours 6 O at 2.65–2.91 Å
Bi ×4 at 0.4223 0.7721 0.9697; neighbours 4 O at 2.04–2.39 Å
Bi ×4 at 0.3631 0.7994 0.1636; neighbours 4 O at 1.98–2.00 Å
Bi ×4 at 0.7407 0.2515 0.6629; neighbours 4 O at 2.01–2.71 Å
Bi ×4 at 0.0392 0.7485 0.3651; neighbours 4 O at 2.04–2.84 Å
Bi ×4 at 0.0218 0.2070 0.9579; neighbours 4 O at 2.02–2.37 Å
O ×4 at 0.8994 0.2644 0.6976; neighbours 2 Bi at 2.18–2.22 Å, 4 K at 2.80–2.92 Å
O ×4 at 0.5036 0.7452 0.1990; neighbours 1 Bi at 2.00 Å, 5 K at 2.69–2.94 Å
O ×4 at 0.6993 0.2920 0.7850; neighbours 1 Bi at 1.99 Å, 4 K at 2.58–3.12 Å
O ×4 at 0.4470 0.7649 0.8995; neighbours 2 Bi at 2.04–2.71 Å, 4 K at 2.75–2.83 Å
O ×4 at 0.3132 0.6625 0.0903; neighbours 1 Bi at 1.98 Å, 5 K at 2.55–3.51 Å
O ×4 at 0.0446 0.3818 0.3766; neighbours 2 Bi at 2.08–2.37 Å, 3 K at 2.66–2.91 Å
O ×4 at 0.0062 0.8388 0.9614; neighbours 3 Bi at 2.09–2.84 Å, 2 K at 2.67–2.74 Å
O ×4 at 0.3438 0.3511 0.6545; neighbours 1 Bi at 1.99 Å, 4 K at 2.64–2.70 Å
O ×4 at 0.1003 0.2655 0.1850; neighbours 1 Bi at 2.04 Å, 5 K at 2.69–2.85 Å
O ×4 at 0.2626 0.7396 0.4156; neighbours 2 Bi at 2.08–2.31 Å, 3 K at 2.71–2.89 Å
O ×4 at 0.8361 0.7603 0.0017; neighbours 1 Bi at 2.02 Å, 5 K at 2.69–2.88 Å
O ×4 at 0.2655 0.3966 0.8292; neighbours 1 Bi at 2.01 Å, 4 K at 2.65–2.73 Å
O ×4 at 0.5852 0.6362 0.5214; neighbours 2 Bi at 2.07–2.39 Å, 3 K at 2.69–2.73 Å
Volume 525.4 Å³ per formula unit, formation energy −3851 kJ/mol